Crystal structure (computed, ±1.2 kcal/mol per atom)

### V7Al45
Space group C2/m (No. 12), 104 atoms in the conventional cell
Cell: a = 20.787 Å, b = 7.591 Å, c = 11.018 Å, β = 107.06 °
Al ×8 at 0.4313 0.8187 0.5101
Al ×8 at 0.0457 0.1947 0.1231
Al ×4 at 0.2924 0.0000 0.0120
Al ×8 at 0.3198 0.6851 0.1491
Al ×8 at 0.0358 0.8138 0.7052
Al ×8 at 0.1654 0.3060 0.3560
Al ×8 at 0.2945 0.8146 0.3676
Al ×4 at 0.3747 0.0000 0.8619
Al ×8 at 0.1906 0.8157 0.1197
Al ×4 at 0.1284 0.0000 0.6126
Al ×4 at 0.0215 0.5000 0.2572
Al ×4 at 0.2239 0.0000 0.4913
Al ×4 at 0.1149 0.5000 0.7269
Al ×4 at 0.4091 0.5000 0.6559
Al ×4 at 0.4177 0.5000 0.0596
Al ×2 at 0.0000 0.5000 0.0000
V ×4 at 0.2504 0.0000 0.7393
V ×8 at 0.4144 0.1713 0.0817
V ×2 at 0.0000 0.0000 0.5000
Volume 831.0 Å³ per formula unit, formation energy -191 kcal/mol

---

Crystal structures (±5 kJ/mol per atom)

### MgCo12B4O20
Space group P1 (No. 1), 37 atoms in the conventional cell
Cell: a = 2.999 Å, b = 9.254 Å, c = 12.487 Å, α = 88.18 °, β = 86.98 °, γ = 89.35 °
Mg ×1 at 0.2247 0.6271 0.5304; neighbours 6 O at 1.98–2.19 Å
Co ×1 at 0.4683 0.2382 0.6484; neighbours 4 O at 1.92–2.06 Å
Co ×1 at 0.5108 0.7742 0.3512; neighbours 4 O at 1.93–2.05 Å
Co ×1 at 0.5106 0.7527 0.8928; neighbours 6 O at 1.92–1.98 Å
Co ×1 at 0.4644 0.2590 0.1103; neighbours 6 O at 1.92–1.98 Å
Co ×1 at 0.0081 0.0083 0.7858; neighbours 6 O at 1.99–2.16 Å
Co ×1 at 0.9680 0.0030 0.2165; neighbours 6 O at 1.98–2.16 Å
Co ×1 at 0.0907 0.5087 0.7360; neighbours 6 O at 1.96–2.36 Å
Co ×1 at 0.8780 0.5022 0.2693; neighbours 6 O at 1.98–2.32 Å
Co ×1 at 0.9882 0.0056 0.5013; neighbours 6 O at 2.03–2.36 Å
Co ×1 at 0.9872 0.5056 0.0017; neighbours 6 O at 2.03–2.14 Å
Co ×1 at 0.7430 0.3850 0.4741; neighbours 6 O at 1.98–2.23 Å
Co ×1 at 0.4879 0.0057 0.0015; neighbours 6 O at 2.04–2.15 Å
B ×1 at 0.5195 0.2793 0.8727; neighbours 3 O at 1.37–1.38 Å
B ×1 at 0.4531 0.7313 0.1301; neighbours 3 O at 1.37 Å
B ×1 at 0.5451 0.7887 0.6581; neighbours 3 O at 1.37–1.39 Å
B ×1 at 0.4288 0.2212 0.3449; neighbours 3 O at 1.36–1.39 Å
O ×1 at 0.4911 0.1328 0.8651; neighbours 1 B at 1.37 Å, 3 Co at 2.04–2.16 Å
O ×1 at 0.4843 0.8778 0.1379; neighbours 1 B at 1.37 Å, 3 Co at 2.04–2.16 Å
O ×1 at 0.6756 0.6448 0.6515; neighbours 1 B at 1.39 Å, 2 Co at 2.07–2.36 Å, 2 Mg at 2.09–2.18 Å
O ×1 at 0.3022 0.3658 0.3507; neighbours 1 B at 1.39 Å, 4 Co at 2.06–2.32 Å
O ×1 at 0.5519 0.1589 0.4403; neighbours 1 B at 1.37 Å, 3 Co at 2.07–2.30 Å
O ×1 at 0.4105 0.8486 0.5630; neighbours 1 B at 1.37 Å, 2 Co at 2.07–2.36 Å, 1 Mg at 2.19 Å
O ×1 at 0.4770 0.6618 0.0339; neighbours 1 B at 1.38 Å, 3 Co at 1.93–2.13 Å
O ×1 at 0.4973 0.3493 0.9688; neighbours 1 B at 1.38 Å, 3 Co at 1.93–2.14 Å
O ×1 at 0.5678 0.3623 0.7789; neighbours 1 B at 1.38 Å, 3 Co at 2.04–2.12 Å
O ×1 at 0.4008 0.6481 0.2236; neighbours 1 B at 1.38 Å, 3 Co at 2.05–2.12 Å
O ×1 at 0.5204 0.8548 0.7545; neighbours 1 B at 1.37 Å, 3 Co at 1.94–2.11 Å
O ×1 at 0.4558 0.1562 0.2482; neighbours 1 B at 1.36 Å, 3 Co at 1.94–2.11 Å
O ×1 at 0.1957 0.4135 0.5812; neighbours 4 Co at 1.98–2.16 Å, 1 Mg at 2.06 Å
O ×1 at 0.7664 0.6014 0.4241; neighbours 2 Mg at 1.98–2.06 Å, 3 Co at 1.98–2.18 Å
O ×1 at 0.9994 0.8833 0.9247; neighbours 5 Co at 1.97–2.15 Å
O ×1 at 0.9756 0.1282 0.0781; neighbours 5 Co at 1.98–2.14 Å
O ×1 at 0.9728 0.1078 0.6433; neighbours 4 Co at 1.92–2.03 Å
O ×1 at 0.0049 0.9041 0.3590; neighbours 4 Co at 1.93–2.03 Å
O ×1 at 0.0262 0.6280 0.8633; neighbours 4 Co at 1.92–2.04 Å
O ×1 at 0.9479 0.3838 0.1403; neighbours 4 Co at 1.92–2.03 Å
Volume 345.9 Å³ per formula unit, formation energy -6160 kJ/mol

### SrEu3
Space group Fm-3m (No. 225), 16 atoms in the conventional cell
Cell: a = 9.201 Å
Sr ×4 at 0.0000 0.0000 0.5000; neighbours 14 Eu at 3.98–4.60 Å
Eu ×8 at 0.2500 0.7500 0.2500; neighbours 10 Eu at 3.98–4.60 Å, 4 Sr at 3.98 Å
Eu ×4 at 0.5000 0.5000 0.0000; neighbours 8 Eu at 3.98 Å, 6 Sr at 4.60 Å
Volume 194.7 Å³ per formula unit, formation energy 5 kJ/mol
Same arrangement of atoms: Yb3Mn, SmCd3, Pu3Sc, Rb3Y

### Na4Co2C4SO16
Space group C2 (No. 5), 108 atoms in the conventional cell
Cell: a = 13.475 Å, b = 13.623 Å, c = 9.626 Å, β = 133.72 °
Na ×4 at 0.6618 0.2815 0.4194; neighbours 7 O at 2.25–2.87 Å
Na ×2 at 0.5000 0.4643 0.0000; neighbours 6 O at 2.36–2.45 Å
Na ×4 at 0.7351 0.2415 0.0405; neighbours 6 O at 2.28–2.51 Å
Na ×4 at 0.2272 0.0221 0.5313; neighbours 7 O at 2.29–2.96 Å
Na ×2 at 0.5000 0.0334 0.0000; neighbours 6 O at 2.31–2.39 Å
Co ×4 at 0.2492 0.1250 0.2401; neighbours 6 O at 1.97–2.05 Å
Co ×4 at 0.4942 0.8733 0.7391; neighbours 6 O at 1.98–2.08 Å
C ×4 at 0.4949 0.6601 0.8148; neighbours 3 O at 1.27–1.29 Å
C ×4 at 0.3193 0.9120 0.3244; neighbours 3 O at 1.27–1.29 Å
C ×4 at 0.5026 0.0927 0.3226; neighbours 3 O at 1.28 Å
C ×4 at 0.3265 0.8392 0.8367; neighbours 3 O at 1.27–1.29 Å
S ×2 at 0.5000 0.4731 0.5000; neighbours 4 O at 1.45–1.50 Å
S ×2 at 0.5000 0.2467 0.0000; neighbours 4 O at 1.48 Å
O ×4 at 0.4103 0.5959 0.7828; neighbours 1 C at 1.29 Å, 1 Co at 2.04 Å, 2 Na at 2.36–2.42 Å
O ×4 at 0.3214 0.8984 0.4595; neighbours 1 C at 1.29 Å, 1 Co at 2.03 Å, 2 Na at 2.48 Å
O ×4 at 0.4478 0.7317 0.6977; neighbours 1 C at 1.28 Å, 1 Co at 1.98 Å, 1 Na at 2.87 Å
O ×4 at 0.2476 0.9827 0.2051; neighbours 1 C at 1.28 Å, 1 Co at 1.97 Å, 1 Na at 2.45 Å
O ×4 at 0.6236 0.6482 0.9569; neighbours 1 C at 1.27 Å, 1 Co at 2.00 Å, 1 Na at 2.28 Å
O ×4 at 0.4547 0.4158 0.5739; neighbours 1 S at 1.45 Å, 2 Na at 2.39–2.44 Å
O ×4 at 0.8915 0.0463 0.3568; neighbours 1 S at 1.50 Å, 1 Na at 2.49 Å
O ×4 at 0.3821 0.8530 0.3048; neighbours 1 C at 1.27 Å, 1 Co at 2.00 Å, 1 Na at 2.39 Å
O ×4 at 0.4094 0.1517 0.2741; neighbours 1 C at 1.28 Å, 1 Co at 1.98 Å, 1 Na at 2.51 Å
O ×4 at 0.3428 0.8512 0.9826; neighbours 1 C at 1.27 Å, 1 Co at 1.99 Å, 1 Na at 2.40 Å
O ×4 at 0.4715 0.0182 0.2179; neighbours 1 C at 1.28 Å, 1 Co at 2.00 Å, 2 Na at 2.39–2.96 Å
O ×4 at 0.2590 0.7660 0.7249; neighbours 1 C at 1.28 Å, 1 Co at 1.97 Å, 1 Na at 2.25 Å
O ×4 at 0.6297 0.1122 0.4699; neighbours 1 C at 1.29 Å, 1 Co at 2.05 Å, 2 Na at 2.29–2.46 Å
O ×4 at 0.3786 0.1842 0.8569; neighbours 1 S at 1.48 Å, 3 Na at 2.38–2.67 Å
O ×4 at 0.4747 0.3102 0.0971; neighbours 1 S at 1.48 Å, 3 Na at 2.31–2.42 Å
O ×4 at 0.3726 0.9031 0.7938; neighbours 1 C at 1.29 Å, 1 Co at 2.08 Å, 2 Na at 2.31–2.45 Å
Volume 319.2 Å³ per formula unit, formation energy -4201 kJ/mol

### Li3V2O4F4
Space group P1 (No. 1), 26 atoms in the conventional cell
Cell: a = 4.936 Å, b = 7.419 Å, c = 7.492 Å, α = 102.21 °, β = 90.22 °, γ = 92.57 °
Li ×1 at 0.7247 0.9725 0.0842; neighbours 1 F at 1.81 Å, 5 O at 1.98–2.26 Å
Li ×1 at 0.8605 0.6109 0.4468; neighbours 4 F at 1.86–2.00 Å
Li ×1 at 0.7452 0.1862 0.3936; neighbours 4 F at 1.79–2.01 Å
Li ×1 at 0.2835 0.8517 0.6361; neighbours 4 F at 1.87–2.22 Å
Li ×1 at 0.2764 0.2682 0.6027; neighbours 3 F at 1.80 Å, 1 O at 2.34 Å
Li ×1 at 0.2037 0.5382 0.8872; neighbours 1 F at 1.89 Å, 5 O at 1.93–2.27 Å
V ×1 at 0.2271 0.8426 0.1760; neighbours 4 O at 1.63–2.27 Å, 2 F at 1.91 Å
V ×1 at 0.2729 0.3404 0.1653; neighbours 4 O at 1.62–2.35 Å, 2 F at 1.93 Å
V ×1 at 0.7063 0.6678 0.8411; neighbours 4 O at 1.65–2.33 Å, 2 F at 1.94–2.00 Å
V ×1 at 0.7743 0.1750 0.8445; neighbours 4 O at 1.65–2.36 Å, 2 F at 1.97–1.99 Å
O ×1 at 0.9241 0.6980 0.0284; neighbours 2 V at 1.73–1.99 Å, 2 Li at 2.01–2.26 Å
O ×1 at 0.5663 0.1978 0.0330; neighbours 2 V at 1.73–1.98 Å, 1 Li at 1.98 Å
O ×1 at 0.3678 0.5543 0.1731; neighbours 2 V at 1.62–2.27 Å, 1 Li at 2.27 Å
O ×1 at 0.1033 0.0433 0.1791; neighbours 2 V at 1.63–2.35 Å, 1 Li at 2.00 Å
O ×1 at 0.8739 0.9638 0.8315; neighbours 2 V at 1.65–2.33 Å, 1 Li at 2.02 Å
O ×1 at 0.5848 0.4521 0.8088; neighbours 2 V at 1.65–2.36 Å, 2 Li at 2.06–2.34 Å
O ×1 at 0.4345 0.7899 0.9484; neighbours 2 V at 1.75–1.97 Å, 2 Li at 2.04–2.11 Å
O ×1 at 0.0609 0.3092 0.9414; neighbours 2 V at 1.75–1.94 Å, 1 Li at 1.93 Å
F ×1 at 0.5679 0.9367 0.2923; neighbours 2 Li at 1.81–2.01 Å, 1 V at 1.92 Å
F ×1 at 0.9474 0.3832 0.3076; neighbours 2 Li at 1.86–1.95 Å, 1 V at 1.93 Å
F ×1 at 0.0973 0.8003 0.4043; neighbours 2 Li at 1.87–1.92 Å, 1 V at 1.91 Å
F ×1 at 0.4290 0.3045 0.3925; neighbours 2 Li at 1.81 Å, 1 V at 1.94 Å
F ×1 at 0.5840 0.7029 0.6053; neighbours 2 Li at 1.87 Å, 1 V at 1.94 Å
F ×1 at 0.9169 0.2082 0.6078; neighbours 2 Li at 1.79–1.81 Å, 1 V at 1.97 Å
F ×1 at 0.0355 0.6105 0.6877; neighbours 3 Li at 1.89–2.22 Å, 1 V at 2.00 Å
F ×1 at 0.4540 0.0916 0.6813; neighbours 2 Li at 1.80–1.90 Å, 1 V at 1.99 Å
Volume 133.9 Å³ per formula unit, formation energy -3450 kJ/mol